Crystal structures (calculated, ±1.2 kcal/mol per atom)

### Ca3Fe7Si6O24
Space group I4_132 (No. 214), 160 atoms in the conventional cell
Cell: a = 11.848 Å
Ca ×12 at 0.5000 0.2500 0.8750; neighbours 8 O at 2.35–2.46 Å
Fe ×16 at 0.7527 0.2473 0.7473; neighbours 6 O at 1.98–2.02 Å
Fe ×12 at 0.0000 0.2500 0.6250; neighbours 8 O at 2.25–2.40 Å
Si ×24 at 0.5000 0.2500 0.1286; neighbours 4 O at 1.64 Å
O ×48 at 0.5917 0.8031 0.2824; neighbours 1 Si at 1.64 Å, 3 Fe at 1.98–2.40 Å
O ×48 at 0.9047 0.7009 0.2085; neighbours 1 Si at 1.64 Å, 1 Fe at 2.02 Å, 2 Ca at 2.35–2.46 Å
Volume 415.8 Å³ per formula unit, formation energy -2430 kcal/mol

---

### Na5In3SnSi3S3O24
Space group P1 (No. 1), 117 atoms in the conventional cell
Cell: a = 8.850 Å, b = 8.871 Å, c = 22.459 Å, α = 89.77 °, β = 89.28 °, γ = 60.12 °
Na: neighbours 4 to 8 O at 2.22–3.03 Å
In: neighbours 6 O at 2.00–2.43 Å
Si: neighbours 4 O at 1.58–1.67 Å
Sn: neighbours 6 O at 1.94–2.22 Å
S: neighbours 4 O at 1.45–1.50 Å
O: neighbours 0 to 1 S at 1.45–1.50 Å, 0 to 1 In at 2.00–2.43 Å, 0 to 3 Na at 2.22–3.03 Å, 0 to 1 Si at 1.58–1.67 Å, 0 to 1 Sn at 1.94–2.22 Å
Volume 509.6 Å³ per formula unit, formation energy -1942 kcal/mol

---

### FeRe3N6
Space group P2_1 (No. 4), 20 atoms in the conventional cell
Cell: a = 4.804 Å, b = 5.311 Å, c = 7.214 Å, β = 90.07 °
Fe ×2 at 0.2408 0.0030 0.2206; neighbours 6 N at 1.92–2.04 Å, 2 Re at 2.70 Å
Re ×2 at 0.2814 0.4018 0.9659; neighbours 7 N at 1.95–2.35 Å, 1 Fe at 2.72 Å
Re ×2 at 0.7851 0.1075 0.5443; neighbours 7 N at 2.05–2.31 Å, 2 Re at 2.65–2.77 Å, 1 Fe at 2.70 Å
Re ×2 at 0.7400 0.4922 0.2875; neighbours 6 N at 1.95–2.10 Å, 2 Re at 2.65–2.77 Å
N ×2 at 0.5476 0.2120 0.1457; neighbours 1 Fe at 1.92 Å, 3 Re at 2.01–2.08 Å
N ×2 at 0.1216 0.3542 0.6827; neighbours 1 Fe at 2.04 Å, 4 Re at 2.05–2.31 Å
N ×2 at 0.6192 0.1523 0.8197; neighbours 1 Fe at 2.00 Å, 4 Re at 2.07–2.35 Å
N ×2 at 0.0611 0.2746 0.3486; neighbours 1 Fe at 1.92 Å, 3 Re at 1.98–2.13 Å
N ×2 at 0.9212 0.5492 0.0254; neighbours 3 Re at 1.95–2.11 Å, 1 Fe at 1.95 Å
N ×2 at 0.4141 0.9533 0.4636; neighbours 3 Re at 1.95–2.07 Å, 1 Fe at 1.96 Å
Volume 92.0 Å³ per formula unit, formation energy 77 kcal/mol

---

### BaNdZr2O6
Space group Cmmm (No. 65), 20 atoms in the conventional cell
Cell: a = 8.230 Å, b = 8.282 Å, c = 4.181 Å
Ba ×2 at 0.0000 0.5000 0.5000; neighbours 12 O at 2.76–3.17 Å
Nd ×2 at 0.0000 0.0000 0.5000; neighbours 12 O at 2.71–3.14 Å
Zr ×4 at 0.7500 0.2500 0.0000; neighbours 6 O at 2.08–2.10 Å
O ×4 at 0.2500 0.7500 0.5000; neighbours 2 Zr at 2.09 Å, 2 Ba at 2.92 Å, 2 Nd at 2.92 Å
O ×4 at 0.2102 0.0000 0.0000; neighbours 2 Zr at 2.10 Å, 2 Nd at 2.71 Å, 2 Ba at 3.17 Å
O ×4 at 0.0000 0.2830 0.0000; neighbours 2 Zr at 2.08 Å, 2 Ba at 2.76 Å, 2 Nd at 3.14 Å
Volume 142.5 Å³ per formula unit, formation energy -815 kcal/mol

* * *

Crystal structures (±5 kJ/mol per atom)

### Na2LiGaAs2
Space group Cmce (No. 64), 48 atoms in the conventional cell
Cell: a = 11.969 Å, b = 13.922 Å, c = 5.856 Å
Na ×8 at 0.7500 0.8217 0.2500
Na ×8 at 0.0000 0.1765 0.2809
Li ×8 at 0.8812 0.0000 0.5000
Ga ×8 at 0.3683 0.0000 0.5000
As ×8 at 0.0000 0.3930 0.2819
As ×8 at 0.7500 0.1074 0.2500
Volume 122.0 Å³ per formula unit, formation energy -386 kJ/mol

### K2Tc
Space group P-62m (No. 189), 9 atoms in the conventional cell
Cell: a = 10.580 Å, c = 2.783 Å
K ×3 at 0.3438 0.0000 0.5000
K ×3 at 0.6773 0.0000 0.0000
Tc ×1 at 0.0000 0.0000 0.5000
Tc ×2 at 0.3333 0.6667 0.0000
Volume 89.9 Å³ per formula unit, formation energy 419 kJ/mol
Same arrangement of atoms: K2Re

### Li2MnB2O6
Space group P2_1/c (No. 14), 22 atoms in the conventional cell
Cell: a = 5.304 Å, b = 7.610 Å, c = 5.803 Å, β = 118.00 °
Li ×4 at 0.6119 0.5651 0.8114
Mn ×2 at 0.0000 0.0000 0.0000
B ×4 at 0.1262 0.7420 0.8719
O ×4 at 0.2732 0.8983 0.9129
O ×4 at 0.2300 0.5829 0.8459
O ×4 at 0.1175 0.2640 0.5998
Volume 103.4 Å³ per formula unit, formation energy -2499 kJ/mol

### TbCo3B2
Space group P6/mmm (No. 191), 6 atoms in the conventional cell
Cell: a = 5.016 Å, c = 3.004 Å
Tb ×1 at 0.0000 0.0000 0.0000
Co ×3 at 0.5000 0.0000 0.5000
B ×2 at 0.3333 0.6667 0.0000
Volume 65.5 Å³ per formula unit, formation energy -260 kJ/mol
Same arrangement of atoms: NdRh3B2, LaRh3B2, HfCo3B2, LaRu3Si2

### Nb6ZnTe8
Space group P-3 (No. 147), 15 atoms in the conventional cell
Cell: a = 10.627 Å, c = 3.620 Å
Nb ×6 at 0.1032 0.4878 0.7499
Zn ×1 at 0.0000 0.0000 0.5000
Te ×6 at 0.2697 0.3344 0.7503
Te ×2 at 0.6667 0.3333 0.7501
Volume 354.0 Å³ per formula unit, formation energy -753 kJ/mol

### CaMg6La
Space group P4/mmm (No. 123), 8 atoms in the conventional cell
Cell: a = 6.764 Å, c = 4.781 Å
Ca ×1 at 0.5000 0.5000 0.5000
La ×1 at 0.0000 0.0000 0.5000
Mg ×2 at 0.5000 0.0000 0.5000
Mg ×4 at 0.2487 0.2487 0.0000
Volume 218.8 Å³ per formula unit, formation energy -40 kJ/mol
Same arrangement of atoms: Mg6LaZr